## Relaxed crystal structures (calculated, machine-learned potential, ±0.05 eV per atom)

### NaH7Si2O8
Space group Pca2_1 (No. 29), 72 atoms in the conventional cell
Cell: a = 20.456 Å, b = 4.870 Å, c = 7.343 Å
Na ×4 at 0.2596 0.2575 0.7687; neighbours 6 O at 2.36–2.50 Å
Si ×4 at 0.0373 0.6895 0.4477; neighbours 4 O at 1.60–1.63 Å
Si ×4 at 0.9526 0.1918 0.5308; neighbours 4 O at 1.59–1.63 Å
H ×4 at 0.1434 0.0831 0.5331; neighbours 1 O at 0.97 Å
H ×4 at 0.8521 0.5753 0.4805; neighbours 1 O at 0.98 Å
H ×4 at 0.1459 0.3997 0.5427; neighbours 1 O at 0.97 Å
H ×4 at 0.8498 0.8945 0.4739; neighbours 1 O at 0.97 Å
H ×4 at 0.1921 0.7567 0.8226; neighbours 1 O at 0.98 Å
H ×4 at 0.7742 0.2360 0.1368; neighbours 1 O at 0.96 Å
H ×4 at 0.1000 0.7444 0.7082; neighbours 1 O at 1.01 Å
O ×4 at 0.2354 0.7550 0.7651; neighbours 2 H at 0.96–0.98 Å, 2 Na at 2.47–2.50 Å
O ×4 at 0.3235 0.2666 0.5012; neighbours 2 H at 0.97 Å, 2 Na at 2.36–2.41 Å
O ×4 at 0.6733 0.7618 0.5297; neighbours 2 H at 0.97 Å, 2 Na at 2.36–2.49 Å
O ×4 at 0.0607 0.7523 0.2445; neighbours 2 Si at 1.60–1.62 Å
O ×4 at 0.9763 0.8742 0.5109; neighbours 2 Si at 1.61–1.63 Å
O ×4 at 0.0154 0.3728 0.4659; neighbours 2 Si at 1.61–1.63 Å
O ×4 at 0.1024 0.7423 0.5703; neighbours 1 H at 1.01 Å, 1 Si at 1.63 Å
O ×4 at 0.8881 0.2448 0.4162; neighbours 1 Si at 1.59 Å
Volume 182.9 Å³ per formula unit, formation energy -34.12 eV per formula unit

---

### FeP3O9
Space group P-1 (No. 2), 26 atoms in the conventional cell
Cell: a = 6.504 Å, b = 6.774 Å, c = 7.218 Å, α = 102.81 °, β = 92.77 °, γ = 93.35 °
Fe ×2 at 0.8443 0.9000 0.1402; neighbours 6 O at 1.91–2.20 Å
P ×2 at 0.8598 0.7853 0.5479; neighbours 4 O at 1.49–1.60 Å
P ×2 at 0.6633 0.1083 0.7944; neighbours 4 O at 1.47–1.59 Å
P ×2 at 0.6689 0.5504 0.7912; neighbours 4 O at 1.45–1.62 Å
O ×2 at 0.9450 0.1467 0.3316; neighbours 1 P at 1.49 Å, 1 Fe at 1.97 Å
O ×2 at 0.8760 0.7470 0.3383; neighbours 1 P at 1.49 Å, 1 Fe at 1.95 Å
O ×2 at 0.8326 0.0782 0.9355; neighbours 1 P at 1.52 Å, 2 Fe at 2.11–2.20 Å
O ×2 at 0.8280 0.6560 0.9448; neighbours 1 P at 1.50 Å, 1 Fe at 1.91 Å
O ×2 at 0.6953 0.9532 0.6002; neighbours 2 P at 1.59–1.60 Å
O ×2 at 0.7531 0.5909 0.5940; neighbours 2 P at 1.56–1.62 Å
O ×2 at 0.7109 0.3145 0.7418; neighbours 2 P at 1.54–1.60 Å
O ×2 at 0.5476 0.4125 0.1913; neighbours 1 P at 1.45 Å
O ×2 at 0.5528 0.9241 0.1597; neighbours 1 P at 1.47 Å, 1 Fe at 1.92 Å
Volume 154.5 Å³ per formula unit, formation energy -29.42 eV per formula unit

---

### Pb3Tm2Sn3S12
Space group Pmc2_1 (No. 26), 40 atoms in the conventional cell
Cell: a = 3.858 Å, b = 20.064 Å, c = 11.457 Å
Tm ×2 at 0.0000 0.0887 0.6425; neighbours 8 S at 2.78–3.02 Å
Tm ×2 at 0.0000 0.6063 0.8278; neighbours 7 S at 2.73–2.80 Å
Sn ×2 at 0.5000 0.7492 0.0021; neighbours 6 S at 2.50–2.61 Å
Sn ×2 at 0.5000 0.5902 0.5209; neighbours 6 S at 2.51–2.59 Å
Sn ×2 at 0.5000 0.0705 0.9910; neighbours 5 S at 2.43–2.54 Å
Pb ×2 at 0.0000 0.7626 0.4055; neighbours 8 S at 2.93–3.17 Å
Pb ×2 at 0.0000 0.5852 0.2083; neighbours 7 S at 2.86–3.22 Å
Pb ×2 at 0.0000 0.8780 0.7682; neighbours 8 S at 2.86–3.17 Å
S ×2 at 0.5000 0.6241 0.9934; neighbours 1 Sn at 2.51 Å, 2 Tm at 2.73 Å, 2 Pb at 3.22 Å
S ×2 at 0.5000 0.8730 0.9805; neighbours 1 Sn at 2.50 Å, 2 Tm at 2.79 Å, 2 Pb at 3.11 Å
S ×2 at 0.5000 0.9914 0.6825; neighbours 1 Sn at 2.52 Å, 2 Tm at 2.78 Å, 2 Pb at 3.14 Å
S ×2 at 0.0000 0.2393 0.6467; neighbours 2 Sn at 2.55 Å, 1 Pb at 2.96 Å, 1 Tm at 3.02 Å
S ×2 at 0.0000 0.7430 0.8492; neighbours 2 Sn at 2.61 Å, 1 Tm at 2.75 Å, 1 Pb at 2.86 Å
S ×2 at 0.0000 0.6608 0.6032; neighbours 2 Sn at 2.57 Å, 1 Tm at 2.80 Å, 1 Pb at 3.05 Å
S ×2 at 0.0000 0.5186 0.4375; neighbours 2 Sn at 2.59 Å, 1 Tm at 2.80 Å, 1 Pb at 2.95 Å
S ×2 at 0.0000 0.0029 0.9372; neighbours 2 Sn at 2.44 Å, 1 Tm at 2.98 Å, 1 Pb at 3.17 Å
S ×2 at 0.5000 0.6595 0.3387; neighbours 1 Sn at 2.51 Å, 4 Pb at 2.86–2.93 Å
S ×2 at 0.5000 0.5325 0.7152; neighbours 1 Sn at 2.51 Å, 2 Tm at 2.75 Å, 2 Pb at 3.05 Å
S ×2 at 0.5000 0.1369 0.8025; neighbours 1 Sn at 2.54 Å, 2 Tm at 2.83 Å, 2 Pb at 3.03 Å
S ×2 at 0.5000 0.8243 0.5966; neighbours 1 Sn at 2.43 Å, 4 Pb at 2.96–3.17 Å
Volume 443.4 Å³ per formula unit, formation energy -19.63 eV per formula unit

---

### Na10Sc4Ti4Si7S5O48
Space group P1 (No. 1), 234 atoms in the conventional cell
Cell: a = 8.865 Å, b = 15.256 Å, c = 21.910 Å, α = 88.10 °, β = 89.97 °, γ = 89.87 °
Na: neighbours 5 to 8 O at 2.25–3.04 Å
Sc: neighbours 6 O at 1.94–2.35 Å
Ti: neighbours 6 O at 1.78–2.46 Å
Si: neighbours 4 O at 1.57–1.70 Å
S: neighbours 4 O at 1.44–1.51 Å
O: neighbours 0 to 1 S at 1.44–1.51 Å, 0 to 1 Sc at 1.94–2.35 Å, 0 to 3 Na at 2.25–3.04 Å, 0 to 1 Si at 1.57–1.70 Å, 0 to 1 Ti at 1.78–2.46 Å
Volume 987.1 Å³ per formula unit, formation energy -211.34 eV per formula unit

---

### KNa6Al7Si9O32
Space group P1 (No. 1), 55 atoms in the conventional cell
Cell: a = 8.374 Å, b = 9.930 Å, c = 9.955 Å, α = 60.10 °, β = 88.63 °, γ = 89.58 °
K ×1 at 0.5344 0.9918 0.0108; neighbours 12 O at 2.91–3.52 Å
Na ×1 at 0.5021 0.9783 0.4430; neighbours 7 O at 2.32–2.98 Å
Na ×1 at 0.5158 0.4604 0.5800; neighbours 7 O at 2.33–2.97 Å
Na ×1 at 0.9955 0.5627 0.4560; neighbours 7 O at 2.42–2.91 Å
Na ×1 at 0.0168 0.4608 0.9802; neighbours 7 O at 2.33–2.83 Å
Na ×1 at 0.4762 0.5671 0.9873; neighbours 6 O at 2.35–2.95 Å
Na ×1 at 0.9943 0.9705 0.5813; neighbours 6 O at 2.35–2.76 Å
Al ×1 at 0.3134 0.2396 0.0969; neighbours 4 O at 1.74–1.75 Å
Al ×1 at 0.8487 0.3296 0.3383; neighbours 3 O at 1.73–1.75 Å
Al ×1 at 0.8177 0.3196 0.7656; neighbours 4 O at 1.71–1.77 Å
Al ×1 at 0.2667 0.6764 0.6595; neighbours 4 O at 1.70–1.81 Å
Al ×1 at 0.8145 0.9135 0.3117; neighbours 4 O at 1.72–1.76 Å
Al ×1 at 0.8215 0.7572 0.9235; neighbours 4 O at 1.70–1.78 Å
Al ×1 at 0.1891 0.7752 0.9161; neighbours 4 O at 1.70–1.77 Å
Si ×1 at 0.6924 0.2473 0.1028; neighbours 4 O at 1.60–1.63 Å
Si ×1 at 0.6826 0.1009 0.6577; neighbours 4 O at 1.60–1.66 Å
Si ×1 at 0.3104 0.1162 0.6445; neighbours 4 O at 1.58–1.64 Å
Si ×1 at 0.1457 0.3371 0.3276; neighbours 3 O at 1.62–1.66 Å
Si ×1 at 0.1824 0.3295 0.7554; neighbours 4 O at 1.60–1.65 Å
Si ×1 at 0.6812 0.6418 0.2451; neighbours 4 O at 1.60–1.67 Å
Si ×1 at 0.3127 0.6534 0.2458; neighbours 4 O at 1.60–1.64 Å
Si ×1 at 0.7556 0.6693 0.6719; neighbours 4 O at 1.60–1.67 Å
Si ×1 at 0.1823 0.9112 0.3217; neighbours 4 O at 1.59–1.64 Å
O ×1 at 0.6788 0.0649 0.2332; neighbours 1 Si at 1.62 Å, 1 Al at 1.73 Å, 1 Na at 2.32 Å, 1 K at 2.94 Å
O ×1 at 0.3203 0.0396 0.2296; neighbours 1 Si at 1.61 Å, 1 Al at 1.75 Å, 1 Na at 2.46 Å, 1 K at 3.00 Å
O ×1 at 0.5106 0.3069 0.0514; neighbours 1 Si at 1.63 Å, 1 Al at 1.75 Å, 1 Na at 2.35 Å, 1 K at 3.35 Å
O ×1 at 0.4955 0.0722 0.6261; neighbours 2 Si at 1.64–1.66 Å, 1 Na at 2.43 Å, 1 K at 3.52 Å
O ×1 at 0.7834 0.1558 0.4994; neighbours 1 Si at 1.61 Å, 1 Al at 1.75 Å, 1 Na at 2.39 Å
O ×1 at 0.2306 0.1856 0.4760; neighbours 2 Si at 1.62–1.66 Å, 1 Na at 2.70 Å
O ×1 at 0.2191 0.3460 0.1714; neighbours 1 Si at 1.62 Å, 1 Al at 1.74 Å, 2 Na at 2.40–2.95 Å
O ×1 at 0.7806 0.3465 0.1674; neighbours 1 Si at 1.61 Å, 1 Al at 1.73 Å, 1 Na at 2.53 Å
O ×1 at 0.6742 0.2286 0.7131; neighbours 1 Si at 1.62 Å, 1 Al at 1.75 Å, 1 Na at 2.41 Å, 1 K at 2.93 Å
O ×1 at 0.3190 0.2467 0.6980; neighbours 2 Si at 1.63–1.65 Å, 1 Na at 2.46 Å, 1 K at 3.42 Å
O ×1 at 0.2156 0.4901 0.3335; neighbours 2 Si at 1.62–1.66 Å, 1 Na at 2.48 Å
O ×1 at 0.0096 0.2912 0.7160; neighbours 1 Si at 1.61 Å, 1 Al at 1.73 Å, 1 Na at 2.65 Å
O ×1 at 0.7735 0.4840 0.3583; neighbours 1 Si at 1.61 Å, 1 Al at 1.75 Å, 2 Na at 2.42–2.97 Å
O ×1 at 0.7965 0.2667 0.9567; neighbours 1 Si at 1.60 Å, 1 Al at 1.71 Å, 1 Na at 2.77 Å, 1 K at 3.34 Å
O ×1 at 0.2093 0.2776 0.9330; neighbours 1 Si at 1.60 Å, 1 Al at 1.74 Å, 1 Na at 2.63 Å
O ×1 at 0.6712 0.6799 0.0684; neighbours 1 Si at 1.61 Å, 1 Al at 1.75 Å, 1 Na at 2.36 Å, 1 K at 3.07 Å
O ×1 at 0.3292 0.7341 0.0617; neighbours 1 Si at 1.60 Å, 1 Al at 1.77 Å, 1 Na at 2.44 Å, 1 K at 2.91 Å
O ×1 at 0.2092 0.5150 0.6467; neighbours 1 Si at 1.62 Å, 1 Al at 1.74 Å, 2 Na at 2.51–2.75 Å
O ×1 at 0.4938 0.6203 0.3130; neighbours 2 Si at 1.64–1.67 Å, 1 Na at 2.33 Å, 1 K at 3.42 Å
O ×1 at 0.7808 0.5208 0.6495; neighbours 1 Si at 1.61 Å, 1 Al at 1.77 Å, 2 Na at 2.48–2.50 Å
O ×1 at 0.7598 0.7828 0.2547; neighbours 1 Si at 1.60 Å, 1 Al at 1.72 Å, 1 Na at 2.91 Å, 1 K at 2.98 Å
O ×1 at 0.2168 0.7603 0.3004; neighbours 2 Si at 1.62–1.64 Å, 1 Na at 2.56 Å
O ×1 at 0.4727 0.6999 0.5932; neighbours 1 O at 1.47 Å, 1 Al at 1.81 Å, 2 Na at 2.41–2.47 Å
O ×1 at 0.5670 0.6753 0.7268; neighbours 1 O at 1.47 Å, 1 Si at 1.67 Å, 2 Na at 2.37–2.98 Å
O ×1 at 0.2380 0.6558 0.8389; neighbours 2 Al at 1.70–1.75 Å, 2 Na at 2.40–2.52 Å
O ×1 at 0.8446 0.6571 0.8179; neighbours 1 Si at 1.60 Å, 1 Al at 1.78 Å, 1 Na at 2.33 Å
O ×1 at 0.7971 0.8269 0.5142; neighbours 1 Si at 1.60 Å, 1 Al at 1.76 Å, 2 Na at 2.50–2.80 Å
O ×1 at 0.1895 0.8471 0.5068; neighbours 1 Si at 1.62 Å, 1 Al at 1.75 Å, 2 Na at 2.35–2.85 Å
O ×1 at 0.0089 0.9788 0.2638; neighbours 1 Si at 1.59 Å, 1 Al at 1.72 Å
O ×1 at 0.0041 0.7343 0.0022; neighbours 2 Al at 1.70 Å, 1 Na at 2.83 Å
O ×1 at 0.2108 0.9677 0.7645; neighbours 1 Si at 1.58 Å, 1 Al at 1.76 Å, 1 Na at 2.59 Å
O ×1 at 0.7561 0.9429 0.7905; neighbours 1 Si at 1.60 Å, 1 Al at 1.74 Å, 1 Na at 2.76 Å, 1 K at 3.06 Å
Volume 717.4 Å³ per formula unit, formation energy -164.87 eV per formula unit

---

### YFe2Si2
Space group I4/mmm (No. 139), 10 atoms in the conventional cell
Cell: a = 3.940 Å, c = 9.664 Å
Y ×2 at 0.0000 0.0000 0.0000; neighbours 10 Si at 3.06–3.58 Å, 8 Fe at 3.12 Å, 4 Y at 3.94 Å
Fe ×4 at 0.0000 0.5000 0.2500; neighbours 4 Si at 2.29 Å, 4 Fe at 2.79 Å, 4 Y at 3.12 Å
Si ×4 at 0.5000 0.5000 0.1300; neighbours 4 Fe at 2.29 Å, 1 Si at 2.51 Å, 5 Y at 3.06–3.58 Å
Volume 75.0 Å³ per formula unit, formation energy -3.20 eV per formula unit

---

### Rb2MnAuF6
Space group I4/mmm (No. 139), 20 atoms in the conventional cell
Cell: a = 6.516 Å, c = 8.239 Å
Rb ×4 at 0.5000 0.0000 0.7500; neighbours 12 F at 3.12–3.26 Å
Mn ×2 at 0.0000 0.0000 0.0000; neighbours 6 F at 1.84–2.11 Å
Au ×2 at 0.0000 0.0000 0.5000; neighbours 2 F at 2.01 Å
F ×4 at 0.5000 0.5000 0.7560; neighbours 1 Au at 2.01 Å, 1 Mn at 2.11 Å, 4 Rb at 3.26 Å
F ×8 at 0.8004 0.8004 0.0000; neighbours 1 Mn at 1.84 Å, 4 Rb at 3.12 Å
Volume 174.9 Å³ per formula unit, formation energy -24.18 eV per formula unit

---

### VTeO4
Space group P2_1/c (No. 14), 24 atoms in the conventional cell
Cell: a = 4.310 Å, b = 13.454 Å, c = 5.430 Å, β = 91.50 °
V ×4 at 0.3257 0.3397 0.8390; neighbours 6 O at 1.62–2.69 Å
Te ×4 at 0.0420 0.6092 0.6419; neighbours 4 O at 1.84–2.18 Å
O ×4 at 0.1737 0.4529 0.6348; neighbours 2 Te at 1.94–2.18 Å, 1 V at 1.98 Å
O ×4 at 0.7448 0.5809 0.8699; neighbours 1 Te at 1.84 Å, 1 V at 1.94 Å
O ×4 at 0.7009 0.3356 0.8312; neighbours 2 V at 1.62–2.69 Å
O ×4 at 0.1974 0.2221 0.0195; neighbours 2 V at 1.95–1.99 Å, 1 Te at 2.02 Å
Volume 78.7 Å³ per formula unit, formation energy -11.07 eV per formula unit